Mixtures of solids and their lowest-energy products at 0 K (computed)

BaI2 + CsI: no products of lower energy found
SrI2 + AlI3: no products of lower energy found
AuCl3 + CCl4: no products of lower energy found
5 PtS2 + 5 Hf -> HfPt3 + 4 HfS2 + 2 PtS   −504 ± 16 kcal/mol

* * *

LuI3 + RhI3: no products of lower energy found

3 Np2S5 + 10 Gd = Np + 10 GdS + 5 NpS
Formation energies (kJ/mol): Np2S5 -1053.3; Gd 0.0; Np 0.0; GdS -442.7; NpS -367.8.
ΔE = 1×(0.0) + 10×(-442.7) + 5×(-367.8) − 3×(-1053.3) − 10×(0.0) ≈ -3106 ± 300 kJ/mol

2 In2Te3 + 6 Ag = Ag3In + 3 AgInTe2
Formation energies (kJ/mol): In2Te3 -189.8; Ag 0.0; Ag3In -32.3; AgInTe2 -129.2.
ΔE = 1×(-32.3) + 3×(-129.2) − 2×(-189.8) − 6×(0.0) ≈ -40 ± 60 kJ/mol

3 IrF4 + 4 Tb = 3 Ir + 4 TbF3
Formation energies (kJ/mol): IrF4 -669.6; Tb 0.0; Ir 0.0; TbF3 -1698.3.
ΔE = 3×(0.0) + 4×(-1698.3) − 3×(-669.6) − 4×(0.0) ≈ -4784 ± 40 kJ/mol

LaI3 + SiI4: no products of lower energy found

TaI5 + 5 Na = Ta + 5 NaI
Formation energies (kJ/mol): TaI5 -293.4; Na 0.0; Ta 0.0; NaI -289.9.
ΔE = 1×(0.0) + 5×(-289.9) − 1×(-293.4) − 5×(0.0) ≈ -1156 ± 20 kJ/mol

24 SmBr3 + 18 Zr = 4 Sm6Br13 + 17 ZrBr + ZrBr3
Formation energies (kJ/mol): SmBr3 -828.6; Zr 0.0; Sm6Br13 -4220.2; ZrBr -225.6; ZrBr3 -604.3.
ΔE = 4×(-4220.2) + 17×(-225.6) + 1×(-604.3) − 24×(-828.6) − 18×(0.0) ≈ -1434 ± 80 kJ/mol

PdSe2 + Li2Se: no products of lower energy found

CdO + H2O = CdH2O2
Formation energies (kJ/mol): CdO -257; H2O -323; CdH2O2 -590.
ΔE = 1×(-590) − 1×(-257) − 1×(-323) = -10 ± 16 kJ/mol

NbI5 + BaI2: no products of lower energy found

* * *

AlN + Cr: no products of lower energy found
Ce2Se3 + PdSe2 ⟶ 2 CeSe2 + PdSe   -33 ± 20 kJ/mol